## Tb3X (Pm-3m), X = Eu, Ho, Tm and Lu (calculated, ±1.2 kcal/mol per atom)

| compound | a (Å) | formation energy (kcal/mol) |
| --- | --- | --- |
| Tb3Eu | 5.095 | 12 |
| Tb3Ho | 4.976 | 2 |
| Tb3Tm | 4.969 | 3 |
| Tb3Lu | 4.966 | 3 |

* * *

## Tb3J (Pnma), J = Co, Rh and Ir (±0.05 eV per atom)

- Tb3Co: a 6.965 Å, b 9.391 Å, c 6.225 Å, J–Tb distance 2.67 Å, formation energy -0.53 eV per formula unit
- Tb3Rh: a 7.113 Å, b 9.442 Å, c 6.277 Å, J–Tb distance 2.76 Å, formation energy -1.92 eV per formula unit
- Tb3Ir: a 7.223 Å, b 9.249 Å, c 6.310 Å, J–Tb distance 2.76 Å, formation energy -2.09 eV per formula unit

* * *

## Tb4ZCd (F-43m), Z = Co, Rh and Ir (±1.2 kcal/mol per atom)

compound,a (Å),Z–Tb distance (Å),energy of formation (kcal/mol)
Tb4CoCd,13.406,2.74,-32
Tb4RhCd,13.533,2.79,-64
Tb4IrCd,13.565,2.79,-67

* * *

## Tb4XCd (F-43m), X = Ni, Pd and Pt (±0.05 eV per atom)

compound,a (Å),volume per formula unit (Å³),formation energy from the elements (eV per formula unit)
Tb4NiCd,13.451,152.1,-1.75
Tb4PdCd,13.622,158.0,-2.68
Tb4PtCd,13.627,158.1,-3.52

* * *

## Tb5E3 (P6_3/mcm), E = Si, Ge, Sn and Pb

compound,a (Å),c (Å),volume per formula unit (Å³),E–Tb distance (Å),formation energy (eV per formula unit)
Tb5Si3,8.447,6.323,195.3,2.91,-5.91
Tb5Ge3,8.495,6.357,198.6,2.92,-7.09
Tb5Sn3,8.942,6.482,224.4,3.08,-6.88
Tb5Pb3,8.991,6.517,228.1,3.09,-5.96

* * *

## TbL2Si2 (I4/mmm), L = Fe, Co, Ni and Cu (±1.2 kcal/mol per atom)

compound  a (Å)  c (Å)  L–Si distance (Å)  energy of formation (kcal/mol)
TbFe2Si2  3.941  9.668  2.29               -72
TbCo2Si2  3.875  9.754  2.28               -94
TbNi2Si2  3.946  9.545  2.30               -99
TbCu2Si2  3.962  9.920  2.38               -71